Li2CrTiP3O12 polymorphs (computed, from a machine-learned potential, ±7 meV/atom)

a) P2_1/c, 215.7 Å³ per formula unit, relative energy 0 meV/atom; a = 8.477 Å, b = 8.568 Å, c = 14.551 Å, β = 125.3 °
   Li: 4 O at 1.89–1.97 Å
   Ti: 6 O at 1.85–2.01 Å
   Cr: 6 O at 1.93–2.02 Å
   P: 4 O at 1.50–1.55 Å
   O: 1 P at 1.50–1.55 Å, 0 to 1 Ti at 1.85–2.01 Å, 0 to 1 Cr at 1.93–2.02 Å, 0 to 1 Li at 1.89–1.97 Å
b) Pna2_1, 216.5 Å³ per formula unit, relative energy 2 meV/atom; a = 8.573 Å, b = 8.496 Å, c = 11.888 Å
   Li: 4 O at 1.89–1.99 Å
   Ti: 6 O at 1.85–2.03 Å
   Cr: 6 O at 1.91–2.00 Å
   P: 4 O at 1.50–1.55 Å
   O: 1 P at 1.50–1.55 Å, 0 to 1 Ti at 1.85–2.03 Å, 0 to 1 Cr at 1.91–2.00 Å, 0 to 1 Li at 1.89–1.99 Å

* * *

Li2MnCr2Ti2P6O24 polymorphs

A) P-1, 434.0 Å³ per formula unit, relative energy 0 meV/atom; a = 8.474 Å, b = 8.478 Å, c = 8.496 Å, α = 119.8 °, β = 90.5 °, γ = 119.5 °
   Li: 5 O at 1.98–2.46 Å
   Ti: 6 O at 1.87–1.96 Å
   Mn: 6 O at 2.18–2.27 Å
   Cr: 6 O at 1.91–2.01 Å
   P: 4 O at 1.50–1.54 Å
   O: 1 P at 1.50–1.54 Å, 0 to 1 Cr at 1.91–2.01 Å, 0 to 1 Li at 1.98–2.46 Å, 0 to 1 Ti at 1.87–1.96 Å, 0 to 1 Mn at 2.18–2.27 Å

B) P1, 433.7 Å³ per formula unit, relative energy 2 meV/atom; a = 8.478 Å, b = 8.504 Å, c = 14.691 Å, α = 90.2 °, β = 106.6 °, γ = 119.8 °
   Li: 4 to 6 O at 1.97–2.46 Å
   Ti: 6 O at 1.84–2.06 Å
   Mn: 6 O at 2.13–2.27 Å
   Cr: 6 O at 1.90–2.02 Å
   P: 4 O at 1.49–1.56 Å
   O: 1 P at 1.49–1.56 Å, 0 to 1 Cr at 1.90–2.02 Å, 0 to 2 Li at 1.97–2.46 Å, 0 to 1 Ti at 1.84–2.06 Å, 0 to 1 Mn at 2.13–2.27 Å

* * *

Relaxed crystal structures (±0.7 kcal/mol per atom)

Li4Cr4TiV4O18
Space group Pmc2_1 (No. 26), 62 atoms in the conventional cell
Cell: a = 2.899 Å, b = 8.902 Å, c = 23.841 Å
Li ×2 at 0.0000 0.4339 0.9941; neighbours 5 O at 2.08–2.12 Å
Li ×2 at 0.0000 0.4155 0.1917; neighbours 4 O at 2.11–2.14 Å
Li ×2 at 0.0000 0.9366 0.5081; neighbours 5 O at 2.06–2.09 Å
Li ×2 at 0.0000 0.9352 0.3086; neighbours 5 O at 2.12–2.31 Å
Ti ×2 at 0.0000 0.7341 0.3979; neighbours 6 O at 1.89–2.04 Å, 2 Ti at 2.90 Å
V ×2 at 0.0000 0.2519 0.5046; neighbours 6 O at 1.82–2.01 Å
V ×2 at 0.0000 0.2238 0.0998; neighbours 6 O at 1.82–2.07 Å
V ×2 at 0.5000 0.4187 0.8020; neighbours 6 O at 1.85–2.03 Å
V ×2 at 0.5000 0.9302 0.6916; neighbours 6 O at 1.80–1.97 Å
Cr ×2 at 0.0000 0.2422 0.3078; neighbours 5 O at 1.91–2.00 Å
Cr ×2 at 0.5000 0.4261 0.5880; neighbours 6 O at 1.92–1.98 Å
Cr ×2 at 0.0000 0.7249 0.1810; neighbours 6 O at 1.92–2.20 Å
Cr ×2 at 0.5000 0.9083 0.9192; neighbours 6 O at 1.95–2.01 Å
O ×2 at 0.0000 0.2422 0.4285; neighbours 1 V at 1.82 Å, 2 Cr at 1.99 Å
O ×2 at 0.0000 0.2744 0.5886; neighbours 3 Cr at 1.98–2.20 Å, 1 V at 2.01 Å
O ×2 at 0.5000 0.3228 0.9441; neighbours 2 Ti at 1.89 Å, 2 Li at 2.12 Å
O ×2 at 0.5000 0.2660 0.1597; neighbours 3 V at 1.91–2.07 Å, 2 Li at 2.11 Å
O ×2 at 0.5000 0.4188 0.6684; neighbours 3 Cr at 1.92–1.96 Å, 2 Li at 2.14 Å
O ×2 at 0.0000 0.3473 0.7571; neighbours 2 V at 1.91 Å, 1 Cr at 1.92 Å
O ×2 at 0.5000 0.4009 0.5063; neighbours 1 Cr at 1.96 Å, 2 V at 1.97 Å, 2 Li at 2.08 Å
O ×2 at 0.5000 0.3806 0.2822; neighbours 1 V at 1.85 Å, 2 Cr at 2.00 Å
O ×2 at 0.0000 0.4528 0.8549; neighbours 2 V at 1.95 Å, 1 Ti at 1.95 Å
O ×2 at 0.0000 0.4280 0.0823; neighbours 1 V at 1.86 Å, 2 Cr at 1.95 Å, 1 Li at 2.10 Å
O ×2 at 0.5000 0.8217 0.5520; neighbours 2 V at 1.89 Å, 2 Li at 2.06 Å
O ×2 at 0.5000 0.7844 0.3408; neighbours 1 V at 2.03 Å, 2 Ti at 2.04 Å, 2 Li at 2.12 Å
O ×2 at 0.5000 0.8793 0.8380; neighbours 3 Cr at 1.95 Å, 2 Li at 2.31 Å
O ×2 at 0.0000 0.8837 0.7432; neighbours 1 Cr at 1.91 Å, 2 V at 1.95 Å, 1 Li at 2.24 Å
O ×2 at 0.5000 0.8963 0.0033; neighbours 2 V at 1.96 Å, 1 Cr at 2.01 Å, 2 Li at 2.08 Å
O ×2 at 0.5000 0.8684 0.1993; neighbours 1 V at 1.80 Å, 2 Cr at 1.98 Å
O ×2 at 0.0000 0.9559 0.6365; neighbours 3 V at 1.82–1.97 Å
O ×2 at 0.0000 0.9442 0.4204; neighbours 1 Ti at 1.95 Å, 2 Cr at 1.96 Å, 1 Li at 2.09 Å
Volume 307.6 Å³ per formula unit, formation energy -1747 kcal/mol

---

LiCrTiV2O10
Space group Pm (No. 6), 15 atoms in the conventional cell
Cell: a = 5.171 Å, b = 6.371 Å, c = 6.501 Å, β = 91.97 °
Li ×1 at 0.9088 0.5000 0.0585; neighbours 4 O at 1.83–2.09 Å
Ti ×1 at 0.4731 0.5000 0.2546; neighbours 4 O at 1.80–1.84 Å
V ×1 at 0.3900 0.5000 0.7606; neighbours 5 O at 1.61–1.90 Å
V ×1 at 0.6081 0.0000 0.2443; neighbours 5 O at 1.59–1.97 Å
Cr ×1 at 0.5079 0.0000 0.7466; neighbours 4 O at 1.68–1.73 Å
O ×1 at 0.7094 0.0000 0.9545; neighbours 1 Cr at 1.68 Å, 1 V at 1.97 Å
O ×1 at 0.6995 0.5000 0.7905; neighbours 1 V at 1.61 Å, 1 Li at 2.02 Å
O ×2 at 0.3077 0.2099 0.7553; neighbours 1 Cr at 1.69 Å, 1 V at 1.90 Å
O ×1 at 0.6817 0.0000 0.5245; neighbours 1 Cr at 1.73 Å, 1 V at 1.85 Å
O ×1 at 0.3007 0.5000 0.4906; neighbours 1 V at 1.80 Å, 1 Ti at 1.80 Å
O ×2 at 0.6962 0.7158 0.2261; neighbours 1 Ti at 1.81 Å, 1 V at 1.87 Å, 1 Li at 2.09 Å
O ×1 at 0.3015 0.0000 0.2290; neighbours 1 V at 1.59 Å
O ×1 at 0.2588 0.5000 0.0234; neighbours 1 Li at 1.83 Å, 1 Ti at 1.84 Å, 1 V at 1.86 Å
Volume 214.1 Å³ per formula unit, formation energy -782 kcal/mol

---

Li4Cr4Ti2V3O18
Space group P2_1/c (No. 14), 62 atoms in the conventional cell
Cell: a = 2.898 Å, b = 9.110 Å, c = 23.309 Å, β = 90.44 °
Li ×4 at 0.0017 0.1888 0.9906; neighbours 5 O at 2.00–2.17 Å
Li ×4 at 0.2462 0.1595 0.2066; neighbours 4 O at 1.89–2.36 Å
Ti ×4 at 0.9681 0.9823 0.1002; neighbours 6 O at 1.86–2.05 Å, 2 Ti at 2.90 Å
V ×2 at 0.0000 0.0000 0.5000; neighbours 6 O at 1.90–2.00 Å
V ×4 at 0.5123 0.1954 0.8094; neighbours 6 O at 1.84–2.04 Å
Cr ×4 at 0.0016 0.9634 0.3142; neighbours 6 O at 1.93–2.35 Å
Cr ×4 at 0.4884 0.1740 0.5846; neighbours 6 O at 1.91–2.01 Å
O ×4 at 0.0110 0.9723 0.4148; neighbours 3 Cr at 1.97–2.35 Å, 1 V at 2.00 Å
O ×4 at 0.5183 0.0763 0.9473; neighbours 2 Ti at 1.86–1.94 Å, 2 Li at 2.00–2.08 Å
O ×4 at 0.4916 0.0128 0.1585; neighbours 1 Li at 1.89 Å, 2 Ti at 1.96–2.05 Å, 1 V at 2.04 Å
O ×4 at 0.4955 0.1682 0.6667; neighbours 3 Cr at 1.91–1.94 Å, 1 Li at 1.97 Å
O ×4 at 0.0076 0.1328 0.7594; neighbours 1 Cr at 1.93 Å, 2 V at 1.94 Å, 1 Li at 2.36 Å
O ×4 at 0.4797 0.1414 0.4994; neighbours 2 V at 1.90–1.98 Å, 1 Cr at 2.01 Å, 2 Li at 2.09–2.17 Å
O ×4 at 0.4978 0.1077 0.2916; neighbours 1 V at 1.84 Å, 2 Cr at 2.02 Å, 1 Li at 2.16 Å
O ×4 at 0.0120 0.2145 0.8620; neighbours 2 V at 1.90–1.91 Å, 1 Ti at 2.00 Å
O ×4 at 0.9882 0.1821 0.0763; neighbours 1 Ti at 1.90 Å, 2 Cr at 1.96 Å, 1 Li at 2.00 Å
Volume 307.6 Å³ per formula unit, formation energy -1800 kcal/mol

* * *

Relaxed crystal structure (±3 kJ/mol per atom)

### Mg30CrTiO32
Space group Pmmm (No. 47), 64 atoms in the conventional cell
Cell: a = 8.374 Å, b = 8.396 Å, c = 8.443 Å
Mg ×1 at 0.5000 0.0000 0.5000; neighbours 6 O at 2.03–2.12 Å
Mg ×1 at 0.0000 0.0000 0.5000; neighbours 6 O at 2.08–2.11 Å
Mg ×1 at 0.5000 0.5000 0.0000; neighbours 6 O at 2.08–2.11 Å
Mg ×1 at 0.0000 0.5000 0.0000; neighbours 6 O at 1.99–2.12 Å
Mg ×1 at 0.5000 0.0000 0.0000; neighbours 6 O at 2.09 Å
Mg ×1 at 0.0000 0.0000 0.0000; neighbours 6 O at 2.08–2.11 Å
Mg ×4 at 0.2499 0.2478 0.5000; neighbours 6 O at 2.08–2.12 Å
Mg ×4 at 0.2502 0.2495 0.0000; neighbours 6 O at 2.09–2.11 Å
Mg ×4 at 0.2476 0.5000 0.2460; neighbours 6 O at 2.08–2.14 Å
Mg ×4 at 0.2498 0.0000 0.2498; neighbours 6 O at 2.09–2.11 Å
Mg ×4 at 0.5000 0.2487 0.2493; neighbours 6 O at 2.09–2.12 Å
Mg ×4 at 0.0000 0.2502 0.2481; neighbours 6 O at 2.09–2.13 Å
Ti ×1 at 0.5000 0.5000 0.5000; neighbours 6 O at 2.13–2.17 Å
Cr ×1 at 0.0000 0.5000 0.5000; neighbours 6 O at 2.06–2.23 Å
O ×2 at 0.5000 0.5000 0.2462; neighbours 5 Mg at 2.08–2.11 Å, 1 Ti at 2.14 Å
O ×2 at 0.0000 0.5000 0.2355; neighbours 5 Mg at 1.99–2.10 Å, 1 Cr at 2.23 Å
O ×2 at 0.5000 0.0000 0.2488; neighbours 6 Mg at 2.09–2.12 Å
O ×2 at 0.0000 0.0000 0.2502; neighbours 6 Mg at 2.09–2.11 Å
O ×8 at 0.2500 0.2505 0.2504; neighbours 6 Mg at 2.09–2.11 Å
O ×2 at 0.2458 0.5000 0.5000; neighbours 1 Cr at 2.06 Å, 4 Mg at 2.12–2.14 Å, 1 Ti at 2.13 Å
O ×2 at 0.2487 0.0000 0.5000; neighbours 6 Mg at 2.08–2.11 Å
O ×2 at 0.2521 0.5000 0.0000; neighbours 6 Mg at 2.08–2.11 Å
O ×2 at 0.2502 0.0000 0.0000; neighbours 6 Mg at 2.09–2.11 Å
O ×2 at 0.5000 0.2413 0.5000; neighbours 5 Mg at 2.03–2.12 Å, 1 Ti at 2.17 Å
O ×2 at 0.0000 0.2484 0.5000; neighbours 5 Mg at 2.09–2.13 Å, 1 Cr at 2.11 Å
O ×2 at 0.5000 0.2492 0.0000; neighbours 6 Mg at 2.09 Å
O ×2 at 0.0000 0.2474 0.0000; neighbours 6 Mg at 2.08–2.12 Å
Volume 593.6 Å³ per formula unit, formation energy -18800 kJ/mol

* * *

MgCr2Ti4O10 polymorphs (±7 meV/atom)

1) P1, 181.5 Å³ per formula unit, relative energy 1 meV/atom
   Mg: 6 O at 2.00–2.16 Å
   Ti: 6 O at 1.75–2.43 Å, 0 to 1 Ti at 2.68 Å
   Cr: 6 O at 2.01–2.54 Å
   O: 2 to 3 Ti at 1.75–2.43 Å, 0 to 1 Mg at 2.00–2.16 Å, 1 to 2 Cr at 2.01–2.54 Å
2) P1, 182.5 Å³ per formula unit, relative energy 0 meV/atom
   Mg: 6 O at 2.00–2.23 Å
   Ti: 6 O at 1.81–2.35 Å, 0 to 1 Ti at 2.69 Å
   Cr: 6 O at 2.01–2.54 Å
   O: 1 to 2 Cr at 2.01–2.54 Å, 2 to 3 Ti at 1.81–2.35 Å, 0 to 1 Mg at 2.00–2.23 Å

* * *

Li3Cr2TiO6 polymorphs

A) P-1, 105.2 Å³ per formula unit, relative energy 0 meV/atom; a = 5.797 Å, b = 6.531 Å, c = 6.552 Å, α = 71.9 °, β = 63.7 °, γ = 77.2 °
   Li: 6 O at 2.07–2.16 Å
   Ti: 6 O at 2.01–2.05 Å, 1 Ti at 2.81 Å
   Cr: 6 O at 1.98–2.01 Å
   O: 0 to 2 Ti at 2.01–2.05 Å, 1 to 3 Cr at 1.98–2.01 Å, 3 Li at 2.07–2.16 Å

B) C2/m, 105.3 Å³ per formula unit, relative energy 0 meV/atom; a = 12.745 Å, b = 2.898 Å, c = 5.878 Å, β = 104.1 °
   Li: 6 O at 2.09–2.16 Å
   Ti: 6 O at 2.01–2.04 Å, 2 Ti at 2.90 Å
   Cr: 6 O at 1.99–2.01 Å
   O: 0 to 2 Ti at 2.01–2.04 Å, 1 to 3 Cr at 1.99–2.01 Å, 3 Li at 2.09–2.16 Å

* * *

Li4CrTiO6 polymorphs

A) P1, 101.7 Å³ per formula unit, relative energy 2 meV/atom; a = 4.984 Å, b = 8.617 Å, c = 9.616 Å, α = 98.4 °, β = 95.0 °, γ = 90.1 °
   Li: 6 O at 1.98–2.27 Å
   Ti: 6 O at 1.90–2.03 Å, 0 to 1 Ti at 2.89 Å
   Cr: 6 O at 1.83–1.97 Å
   O: 0 to 2 Cr at 1.83–1.97 Å, 0 to 2 Ti at 1.90–2.03 Å, 4 Li at 1.98–2.27 Å
B) P1, 101.6 Å³ per formula unit, relative energy 5 meV/atom; a = 4.954 Å, b = 4.970 Å, c = 5.019 Å, α = 70.7 °, β = 80.1 °, γ = 60.6 °
   Li: 6 O at 1.98–2.22 Å
   Ti: 6 O at 1.91–1.99 Å
   Cr: 6 O at 1.85–1.97 Å
   O: 1 Cr at 1.85–1.97 Å, 1 Ti at 1.91–1.99 Å, 4 Li at 1.98–2.22 Å
C) Cc, 101.7 Å³ per formula unit, relative energy 5 meV/atom; a = 4.974 Å, b = 8.626 Å, c = 9.615 Å, β = 99.7 °
   Li: 6 O at 1.99–2.29 Å
   Ti: 6 O at 1.92–1.98 Å
   Cr: 6 O at 1.85–1.97 Å
   O: 1 Ti at 1.92–1.98 Å, 1 Cr at 1.85–1.97 Å, 4 Li at 1.99–2.29 Å
D) P1, 101.7 Å³ per formula unit, relative energy 1 meV/atom; a = 4.979 Å, b = 8.626 Å, c = 9.614 Å, α = 98.6 °, β = 94.7 °, γ = 90.2 °
   Li: 6 O at 1.99–2.26 Å
   Ti: 6 O at 1.91–2.00 Å
   Cr: 6 O at 1.83–1.97 Å
   O: 0 to 2 Ti at 1.91–2.00 Å, 0 to 2 Cr at 1.83–1.97 Å, 4 Li at 1.99–2.26 Å
E) P1, 101.9 Å³ per formula unit, relative energy 0 meV/atom; a = 4.986 Å, b = 8.628 Å, c = 9.616 Å, α = 98.5 °, β = 94.8 °, γ = 90.2 °
   Li: 6 O at 1.97–2.29 Å
   Ti: 6 O at 1.89–2.04 Å, 0 to 2 Ti at 2.88 Å
   Cr: 6 O at 1.83–1.99 Å
   O: 0 to 2 Cr at 1.83–1.99 Å, 4 Li at 1.97–2.29 Å, 0 to 2 Ti at 1.89–2.04 Å
F) P2_1/c, 102.0 Å³ per formula unit, relative energy 2 meV/atom; a = 4.985 Å, b = 8.629 Å, c = 9.623 Å, β = 99.7 °
   Li: 6 O at 2.00–2.30 Å
   Ti: 6 O at 1.88–2.05 Å
   Cr: 6 O at 1.82–1.99 Å
   O: 1 Ti at 1.88–2.05 Å, 1 Cr at 1.82–1.99 Å, 4 Li at 2.00–2.30 Å
G) P-1, 101.6 Å³ per formula unit, relative energy 5 meV/atom; a = 4.954 Å, b = 4.972 Å, c = 19.025 Å, α = 84.9 °, β = 86.9 °, γ = 60.5 °
   Li: 6 O at 1.98–2.26 Å
   Ti: 6 O at 1.92–1.99 Å
   Cr: 6 O at 1.85–1.97 Å
   O: 1 Ti at 1.92–1.99 Å, 1 Cr at 1.85–1.97 Å, 4 Li at 1.98–2.26 Å

* * *

LiCrTiV2O10 polymorphs (±2 kcal/mol)

1) P-4m2, 211.8 Å³ per formula unit, relative energy 12.0 kcal/mol; a = 6.458 Å, c = 5.078 Å
   Li: 4 O at 1.98 Å
   Ti: 4 O at 1.82 Å
   V: 5 O at 1.59–1.97 Å
   Cr: 4 O at 1.69 Å
   O: 0 to 1 Cr at 1.69 Å, 1 V at 1.59–1.97 Å, 0 to 1 Li at 1.98 Å, 0 to 1 Ti at 1.82 Å
2) Pm, 214.1 Å³ per formula unit, relative energy 14.9 kcal/mol; a = 5.171 Å, b = 6.371 Å, c = 6.501 Å, β = 92.0 °
   Li: 4 O at 1.83–2.09 Å
   Ti: 4 O at 1.80–1.84 Å
   V: 5 O at 1.59–1.97 Å
   Cr: 4 O at 1.68–1.73 Å
   O: 0 to 1 Cr at 1.68–1.73 Å, 1 V at 1.59–1.97 Å, 0 to 1 Li at 1.83–2.09 Å, 0 to 1 Ti at 1.80–1.84 Å
3) P-4m2, 213.6 Å³ per formula unit, relative energy 16.0 kcal/mol; a = 6.383 Å, c = 5.244 Å
   Li: 4 O at 2.02 Å
   Ti: 4 O at 1.81 Å
   V: 5 O at 1.59–1.89 Å
   Cr: 4 O at 1.69 Å
   O: 0 to 1 Cr at 1.69 Å, 1 V at 1.59–1.89 Å, 0 to 1 Ti at 1.81 Å, 0 to 1 Li at 2.02 Å
4) C2, 191.0 Å³ per formula unit, relative energy 0.0 kcal/mol; a = 9.143 Å, b = 9.272 Å, c = 4.511 Å, β = 92.9 °
   Li: 6 O at 1.99–2.35 Å
   Ti: 4 O at 1.80–1.83 Å
   V: 5 O at 1.60–1.98 Å
   Cr: 4 O at 1.69 Å
   O: 0 to 1 Cr at 1.69 Å, 1 V at 1.60–1.98 Å, 0 to 1 Li at 1.99–2.35 Å, 0 to 1 Ti at 1.80–1.83 Å

* * *

Relaxed crystal structure (±3 kJ/mol per atom)

Mg14CrTiO16
Space group Pmmm (No. 47), 32 atoms in the conventional cell
Cell: a = 4.199 Å, b = 8.389 Å, c = 8.534 Å
Mg ×1 at 0.5000 0.5000 0.0000; neighbours 6 O at 2.08–2.10 Å
Mg ×1 at 0.5000 0.0000 0.0000; neighbours 6 O at 2.01–2.12 Å
Mg ×2 at 0.0000 0.2472 0.5000; neighbours 6 O at 2.07–2.12 Å
Mg ×2 at 0.0000 0.2497 0.0000; neighbours 6 O at 2.10–2.14 Å
Mg ×2 at 0.0000 0.5000 0.2463; neighbours 6 O at 2.10–2.16 Å
Mg ×2 at 0.0000 0.0000 0.2457; neighbours 6 O at 2.10–2.17 Å
Mg ×4 at 0.5000 0.2482 0.2464; neighbours 6 O at 2.08–2.16 Å
Ti ×1 at 0.5000 0.5000 0.5000; neighbours 6 O at 2.10–2.19 Å
Cr ×1 at 0.5000 0.0000 0.5000; neighbours 6 O at 2.04–2.26 Å
O ×2 at 0.5000 0.5000 0.2437; neighbours 5 Mg at 2.08–2.11 Å, 1 Ti at 2.19 Å
O ×2 at 0.5000 0.0000 0.2350; neighbours 5 Mg at 2.01–2.10 Å, 1 Cr at 2.26 Å
O ×4 at 0.0000 0.2502 0.2512; neighbours 6 Mg at 2.10–2.14 Å
O ×1 at 0.0000 0.5000 0.5000; neighbours 2 Ti at 2.10 Å, 4 Mg at 2.12–2.16 Å
O ×1 at 0.0000 0.0000 0.5000; neighbours 4 Mg at 2.07–2.17 Å, 2 Cr at 2.10 Å
O ×1 at 0.0000 0.5000 0.0000; neighbours 6 Mg at 2.10 Å
O ×1 at 0.0000 0.0000 0.0000; neighbours 6 Mg at 2.10 Å
O ×2 at 0.5000 0.2437 0.5000; neighbours 1 Cr at 2.04 Å, 4 Mg at 2.10–2.16 Å, 1 Ti at 2.15 Å
O ×2 at 0.5000 0.2521 0.0000; neighbours 6 Mg at 2.08–2.12 Å
Volume 300.6 Å³ per formula unit, formation energy -9139 kJ/mol